Relaxed crystal structures (computed, machine-learned potential, ±0.05 eV/atom)

### Y5Pt4
Space group Pnma (No. 62), 36 atoms in the conventional cell
Cell: a = 7.444 Å, b = 14.547 Å, c = 7.510 Å
Y ×4 at 0.1798 0.2500 0.9901; neighbours 6 Pt at 2.80–3.15 Å, 8 Y at 3.40–3.53 Å
Y ×8 at 0.1580 0.6218 0.8335; neighbours 6 Pt at 2.81–2.98 Å, 10 Y at 3.40–4.05 Å
Y ×8 at 0.4972 0.4070 0.8197; neighbours 7 Pt at 2.95–3.29 Å, 11 Y at 3.53–4.57 Å
Pt ×4 at 0.3125 0.2500 0.6418; neighbours 1 Pt at 2.75 Å, 8 Y at 2.80–3.29 Å
Pt ×4 at 0.0469 0.2500 0.3882; neighbours 1 Pt at 2.75 Å, 8 Y at 2.88–3.19 Å
Pt ×8 at 0.3191 0.5413 0.5333; neighbours 8 Y at 2.81–3.28 Å, 1 Pt at 2.99 Å
Volume 203.3 Å³ per formula unit, formation energy -1.109 eV/atom

### K2NaPrCl6
Space group Fm-3m (No. 225), 40 atoms in the conventional cell
Cell: a = 10.695 Å
K ×8 at 0.7500 0.2500 0.7500; neighbours 12 Cl at 3.78 Å
Na ×4 at 0.0000 0.0000 0.0000; neighbours 6 Cl at 2.66 Å
Pr ×4 at 0.5000 0.0000 0.0000; neighbours 6 Cl at 2.69 Å
Cl ×24 at 0.2516 0.5000 0.0000; neighbours 1 Na at 2.66 Å, 1 Pr at 2.69 Å, 4 K at 3.78 Å
Volume 305.9 Å³ per formula unit, formation energy -2.341 eV/atom

### EuZrSe3
Space group Pnma (No. 62), 20 atoms in the conventional cell
Cell: a = 8.836 Å, b = 3.930 Å, c = 14.299 Å
Eu ×4 at 0.9390 0.2500 0.3227; neighbours 9 Se at 3.13–3.82 Å
Zr ×4 at 0.6709 0.2500 0.5576; neighbours 6 Se at 2.57–2.73 Å
Se ×4 at 0.5209 0.2500 0.3904; neighbours 3 Zr at 2.70–2.73 Å, 2 Eu at 3.13–3.82 Å
Se ×4 at 0.6576 0.2500 0.9860; neighbours 2 Zr at 2.68 Å, 3 Eu at 3.17–3.35 Å
Se ×4 at 0.7921 0.2500 0.7209; neighbours 1 Zr at 2.57 Å, 4 Eu at 3.15–3.19 Å
Volume 124.1 Å³ per formula unit, formation energy -1.863 eV/atom